# Crystal structure (computed, from a machine-learned potential, ±0.03 eV per atom)

### Li6MnB3O9
Space group P2_1/c (No. 14), 76 atoms in the conventional cell
Cell: a = 6.917 Å, b = 15.738 Å, c = 6.657 Å, β = 97.77 °
Li ×4 at 0.9711 0.9956 0.8192
Li ×4 at 0.7792 0.5344 0.9687
Li ×4 at 0.6776 0.4767 0.5142
Li ×4 at 0.7221 0.6940 0.9326
Li ×4 at 0.6429 0.3060 0.5482
Li ×4 at 0.5099 0.9387 0.6910
Mn ×4 at 0.9722 0.1899 0.8051
B ×4 at 0.9117 0.3700 0.8452
B ×4 at 0.7251 0.8692 0.0379
B ×4 at 0.6216 0.0987 0.6843
O ×4 at 0.9682 0.6330 0.9730
O ×4 at 0.9026 0.5884 0.5455
O ×4 at 0.8091 0.4424 0.7820
O ×4 at 0.8994 0.3010 0.7138
O ×4 at 0.7514 0.7121 0.6219
O ×4 at 0.7171 0.0231 0.7251
O ×4 at 0.7018 0.1725 0.7779
O ×4 at 0.5501 0.6038 0.9396
O ×4 at 0.4492 0.4021 0.5357
Volume 179.5 Å³ per formula unit, formation energy -46.55 eV per formula unit